## Crystal structures (computed, ±0.03 eV per atom)

### LiCrPO4
Space group Pbca (No. 61), 56 atoms in the conventional cell
Cell: a = 5.876 Å, b = 7.301 Å, c = 13.765 Å
Li ×8; neighbours 5 O at 1.94–2.43 Å
Cr ×8; neighbours 5 O at 1.99–2.41 Å
P ×8; neighbours 4 O at 1.50–1.57 Å
O ×8; neighbours 1 P at 1.50 Å, 2 Li at 1.94–2.06 Å
O ×8; neighbours 1 P at 1.55 Å, 2 Cr at 2.07–2.41 Å, 1 Li at 2.08 Å
O ×8; neighbours 1 P at 1.53 Å, 1 Cr at 1.99 Å, 2 Li at 2.04–2.43 Å
O ×8; neighbours 1 P at 1.57 Å, 2 Cr at 2.03–2.11 Å
Volume 73.8 Å³ per formula unit, formation energy -17.11 eV per formula unit

### Li3Mn3O4F4
Space group C2/m (No. 12), 28 atoms in the conventional cell
Cell: a = 10.341 Å, b = 5.666 Å, c = 5.923 Å, β = 123.49 °
Li ×4; neighbours 2 F at 1.91 Å, 2 O at 1.94–2.03 Å
Li ×2; neighbours 4 F at 2.02 Å, 2 O at 2.08 Å
Mn ×2; neighbours 2 O at 1.88 Å, 4 F at 2.02 Å
Mn ×4; neighbours 4 O at 1.87–1.96 Å, 2 F at 2.24 Å
O ×4; neighbours 2 Mn at 1.87 Å, 2 Li at 1.94–2.08 Å
O ×4; neighbours 3 Mn at 1.88–1.96 Å, 1 Li at 2.03 Å
F ×8; neighbours 2 Li at 1.91–2.02 Å, 2 Mn at 2.02–2.24 Å
Volume 144.7 Å³ per formula unit, formation energy -35.56 eV per formula unit

### Mn2F5
Space group P-1 (No. 2), 14 atoms in the conventional cell
Cell: a = 5.122 Å, b = 5.908 Å, c = 7.845 Å, α = 70.66 °, β = 89.58 °, γ = 64.89 °
Mn ×2; neighbours 6 F at 2.04–2.23 Å
Mn ×2; neighbours 6 F at 1.82–2.15 Å
F ×2; neighbours 3 Mn at 2.05–2.23 Å
F ×2; neighbours 2 Mn at 1.83–2.04 Å
F ×2; neighbours 2 Mn at 1.84–2.05 Å
F ×2; neighbours 3 Mn at 1.94–2.22 Å
F ×2; neighbours 2 Mn at 1.82–2.16 Å
Volume 100.2 Å³ per formula unit, formation energy -19.31 eV per formula unit